Crystal structures of Mg6VCr (calculated, ±7 meV/atom)

1) Amm2, 160.2 Å³ per formula unit, relative energy 0 meV/atom; a = 4.874 Å, b = 6.057 Å, c = 10.856 Å
   Mg (0.000, 0.257, 0.081): 8 Mg at 2.94–3.14 Å, 2 V at 2.94–3.27 Å, 2 Cr at 3.06 Å
   Mg (0.000, 0.000, 0.332): 10 Mg at 3.00–3.14 Å, 2 V at 3.03 Å
   Mg (0.500, 0.741, 0.418): 8 Mg at 2.92–3.14 Å, 2 Cr at 2.93–3.28 Å, 2 V at 3.05 Å
   Mg (0.500, 0.000, 0.170): 10 Mg at 3.00–3.12 Å, 2 Cr at 3.03 Å
   V (0.000, 0.500, 0.316): 2 Cr at 2.83 Å, 10 Mg at 2.94–3.27 Å
   Cr (0.500, 0.500, 0.184): 2 V at 2.83 Å, 10 Mg at 2.93–3.28 Å

2) Amm2, 161.2 Å³ per formula unit, relative energy 18 meV/atom; a = 4.936 Å, b = 6.044 Å, c = 10.805 Å
   Mg (0.500, 0.750, 0.080): 8 Mg at 3.02–3.08 Å, 2 Cr at 3.08–3.11 Å, 2 V at 3.09–3.10 Å
   Mg (0.000, 0.252, 0.414): 8 Mg at 2.99–3.20 Å, 2 V at 3.03 Å, 2 Cr at 3.04 Å
   Mg (0.000, 0.500, 0.175): 2 V at 2.98 Å, 10 Mg at 2.99–3.20 Å
   Mg (0.000, 0.000, 0.176): 2 Cr at 2.99 Å, 10 Mg at 2.99–3.20 Å
   V (0.500, 0.500, 0.329): 10 Mg at 2.98–3.10 Å, 2 Cr at 3.02 Å
   Cr (0.500, 0.000, 0.332): 10 Mg at 2.99–3.11 Å, 2 V at 3.02 Å


Crystal structures of Mg6VCu (±5 kJ/mol)

a) Amm2, 156.3 Å³ per formula unit, relative energy 15.5 kJ/mol
   Mg: 8 Mg at 3.01–3.10 Å, 2 Cu at 3.02–3.09 Å, 2 V at 3.05 Å
   Mg: 8 Mg at 2.94–3.17 Å, 2 Cu at 2.97 Å, 2 V at 2.98 Å
   Mg: 10 Mg at 2.94–3.17 Å, 2 Cu at 2.95 Å
   Mg: 2 V at 2.95 Å, 10 Mg at 2.96–3.15 Å
   V: 10 Mg at 2.95–3.06 Å, 2 Cu at 3.06 Å
   Cu: 10 Mg at 2.95–3.09 Å, 2 V at 3.06 Å

b) Amm2, 156.2 Å³ per formula unit, relative energy 0.0 kJ/mol
   Mg: 2 Cu at 2.71–3.24 Å, 9 Mg at 2.89–3.51 Å, 2 V at 2.91 Å
   Mg: 10 Mg at 2.89–3.19 Å, 2 V at 3.23 Å
   Mg: 2 Cu at 2.80 Å, 2 V at 2.94–3.02 Å, 9 Mg at 2.98–3.40 Å
   Mg: 10 Mg at 2.93–3.19 Å, 2 V at 3.54 Å
   V: 12 Mg at 2.91–3.54 Å, 2 Cu at 3.14 Å
   Cu: 8 Mg at 2.71–3.24 Å, 2 V at 3.14 Å


Crystal structures of Mg6VFe

a) Amm2, 154.4 Å³ per formula unit, relative energy 0.0 kJ/mol; a = 4.767 Å, b = 5.981 Å, c = 10.832 Å
   Mg (0.500, 0.741, 0.082): 2 Fe at 2.84–3.35 Å, 8 Mg at 2.88–3.10 Å, 2 V at 3.01 Å
   Mg (0.500, 0.000, 0.329): 10 Mg at 2.95–3.10 Å, 2 Fe at 3.00 Å
   Mg (0.000, 0.259, 0.420): 8 Mg at 2.88–3.13 Å, 2 V at 2.89–3.30 Å, 2 Fe at 3.04 Å
   Mg (0.000, 0.000, 0.169): 10 Mg at 2.95–3.13 Å, 2 V at 3.00 Å
   V (0.000, 0.500, 0.189): 2 Fe at 2.71 Å, 10 Mg at 2.89–3.30 Å
   Fe (0.500, 0.500, 0.308): 2 V at 2.71 Å, 10 Mg at 2.84–3.35 Å
b) Amm2, 155.2 Å³ per formula unit, relative energy 27.7 kJ/mol; a = 4.873 Å, b = 5.934 Å, c = 10.736 Å
   Mg (0.000, 0.251, 0.422): 8 Mg at 2.96–3.06 Å, 2 Fe at 3.05–3.08 Å, 2 V at 3.06–3.08 Å
   Mg (0.500, 0.751, 0.086): 8 Mg at 2.91–3.22 Å, 2 Fe at 2.99 Å, 2 V at 3.00 Å
   Mg (0.500, 0.000, 0.320): 10 Mg at 2.91–3.22 Å, 2 Fe at 2.92 Å
   Mg (0.500, 0.500, 0.325): 2 V at 2.93 Å, 10 Mg at 2.96–3.17 Å
   V (0.000, 0.500, 0.172): 10 Mg at 2.93–3.08 Å, 2 Fe at 2.97 Å
   Fe (0.000, 0.000, 0.170): 10 Mg at 2.92–3.08 Å, 2 V at 2.97 Å


Crystal structures of Mg6VMn

A) Amm2, 161.4 Å³ per formula unit, relative energy 0.0 kJ/mol
   Mg: 2 Mn at 2.92–3.31 Å, 8 Mg at 2.94–3.15 Å, 2 V at 3.05 Å
   Mg: 10 Mg at 3.01–3.12 Å, 2 Mn at 3.05 Å
   Mg: 2 V at 2.97–3.27 Å, 8 Mg at 2.97–3.14 Å, 2 Mn at 3.07 Å
   Mg: 10 Mg at 3.01–3.14 Å, 2 V at 3.05 Å
   Mn: 2 V at 2.83 Å, 10 Mg at 2.92–3.31 Å
   V: 2 Mn at 2.83 Å, 10 Mg at 2.97–3.27 Å
B) Amm2, 162.1 Å³ per formula unit, relative energy 16.4 kJ/mol
   Mg: 8 Mg at 3.03–3.08 Å, 2 Mn at 3.08–3.13 Å, 2 V at 3.09–3.11 Å
   Mg: 8 Mg at 2.99–3.20 Å, 2 V at 3.03 Å, 2 Mn at 3.04 Å
   Mg: 2 Mn at 3.00 Å, 10 Mg at 3.01–3.20 Å
   Mg: 2 V at 2.99 Å, 10 Mg at 3.00–3.20 Å
   Mn: 10 Mg at 3.00–3.13 Å, 2 V at 3.03 Å
   V: 10 Mg at 2.99–3.11 Å, 2 Mn at 3.03 Å


Crystal structures of Mg6VSiO8 (±2 kcal/mol)

1) Cm, 156.0 Å³ per formula unit, energy above the lowest 0.0 kcal/mol; a = 5.986 Å, b = 6.184 Å, c = 8.431 Å, β = 90.1 °
   Mg: 6 O at 2.09–2.38 Å
   V: 6 O at 2.05–2.15 Å
   Si: 3 O at 1.67–2.00 Å
   O: 0 to 1 Si at 1.67–2.00 Å, 0 to 2 V at 2.05–2.15 Å, 4 to 6 Mg at 2.09–2.38 Å

2) Cm, 155.6 Å³ per formula unit, energy above the lowest 0.3 kcal/mol; a = 5.992 Å, b = 6.126 Å, c = 8.478 Å, β = 90.0 °
   Mg: 6 O at 1.99–2.22 Å
   V: 6 O at 2.14–2.20 Å
   Si: 3 O at 1.68–2.07 Å
   O: 2 to 6 Mg at 1.99–2.22 Å, 0 to 2 V at 2.14–2.20 Å, 0 to 1 Si at 1.68–2.07 Å


Crystal structures of Mg6VSn (±1.2 kcal/mol)

A) Amm2, 168.0 Å³ per formula unit, relative energy 1.0 kcal/mol
   Mg: 8 Mg at 3.01–3.11 Å, 2 V at 3.12–3.14 Å, 2 Sn at 3.12 Å
   Mg: 8 Mg at 2.92–3.21 Å, 2 V at 3.07 Å, 2 Sn at 3.13 Å
   Mg: 10 Mg at 3.04–3.21 Å, 2 V at 3.07 Å
   Mg: 10 Mg at 3.04–3.17 Å, 2 Sn at 3.11 Å
   V: 2 Sn at 3.03 Å, 10 Mg at 3.07–3.14 Å
   Sn: 2 V at 3.03 Å, 10 Mg at 3.11–3.13 Å

B) Amm2, 167.8 Å³ per formula unit, relative energy 0.0 kcal/mol
   Mg: 8 Mg at 3.06–3.19 Å, 2 V at 3.10–3.12 Å, 2 Sn at 3.12 Å
   Mg: 10 Mg at 3.06–3.13 Å, 2 V at 3.14 Å
   Mg: 2 Sn at 3.02–3.20 Å, 8 Mg at 3.05–3.22 Å, 2 V at 3.06 Å
   Mg: 10 Mg at 3.06–3.13 Å, 2 Sn at 3.14 Å
   V: 2 Sn at 3.01 Å, 10 Mg at 3.06–3.14 Å
   Sn: 2 V at 3.01 Å, 10 Mg at 3.02–3.20 Å